# Crystal structure (calculated, ±0.03 eV/atom)

### Cs2NaScCl6
Space group Fm-3m (No. 225), 40 atoms in the conventional cell
Cell: a = 10.387 Å
Cs ×8 at 0.2500 0.2500 0.7500; neighbours 12 Cl at 3.67 Å
Na ×4 at 0.0000 0.0000 0.5000; neighbours 6 Cl at 2.72 Å
Sc ×4 at 0.0000 0.0000 0.0000; neighbours 6 Cl at 2.48 Å
Cl ×24 at 0.7383 0.0000 0.5000; neighbours 1 Sc at 2.48 Å, 1 Na at 2.72 Å, 4 Cs at 3.67 Å
Volume 280.2 Å³ per formula unit, formation energy -2.444 eV/atom
Same arrangement of atoms: Eu2DyWO6, Ba2InNbO6, Cs2KAsCl6, Sr2TbBiO6